# Crystal structures (calculated, ±0.05 eV/atom)

MgTi2Si4O12
Space group P1 (No. 1), 19 atoms in the conventional cell
Cell: a = 5.309 Å, b = 6.497 Å, c = 6.589 Å, α = 83.33 °, β = 74.76 °, γ = 75.07 °
Mg ×1 at 0.2493 0.7228 0.2744; neighbours 6 O at 2.05–2.31 Å
Ti ×1 at 0.2601 0.1097 0.8976; neighbours 6 O at 1.86–2.19 Å
Ti ×1 at 0.7487 0.9139 0.0858; neighbours 6 O at 1.99–2.10 Å
Si ×1 at 0.2207 0.2038 0.3908; neighbours 4 O at 1.57–1.66 Å
Si ×1 at 0.7275 0.3827 0.2102; neighbours 4 O at 1.62–1.65 Å
Si ×1 at 0.2755 0.6183 0.7921; neighbours 4 O at 1.59–1.64 Å
Si ×1 at 0.7721 0.7910 0.6128; neighbours 4 O at 1.61–1.65 Å
O ×1 at 0.3392 0.0254 0.2095; neighbours 1 Si at 1.65 Å, 2 Ti at 2.08–2.18 Å, 1 Mg at 2.11 Å
O ×1 at 0.8400 0.1974 0.0430; neighbours 1 Si at 1.62 Å, 2 Ti at 1.99–2.14 Å
O ×1 at 0.2129 0.0918 0.6155; neighbours 1 Si at 1.57 Å, 1 Ti at 1.96 Å
O ×1 at 0.4162 0.3749 0.3361; neighbours 2 Si at 1.65 Å, 1 Mg at 2.24 Å
O ×1 at 0.6612 0.6300 0.1274; neighbours 1 Si at 1.62 Å, 1 Ti at 1.99 Å, 1 Mg at 2.10 Å
O ×1 at 0.9333 0.3482 0.3602; neighbours 2 Si at 1.62 Å
O ×1 at 0.0782 0.6616 0.6301; neighbours 2 Si at 1.64–1.65 Å, 1 Mg at 2.31 Å
O ×1 at 0.2829 0.3893 0.9082; neighbours 1 Si at 1.59 Å, 1 Ti at 1.86 Å
O ×1 at 0.5661 0.6371 0.6477; neighbours 2 Si at 1.61 Å
O ×1 at 0.8482 0.8679 0.3684; neighbours 1 Si at 1.61 Å, 1 Ti at 2.03 Å, 1 Mg at 2.05 Å
O ×1 at 0.1641 0.7971 0.9723; neighbours 1 Si at 1.64 Å, 2 Ti at 2.10–2.19 Å, 1 Mg at 2.13 Å
O ×1 at 0.6539 0.9571 0.7980; neighbours 1 Si at 1.61 Å, 2 Ti at 2.04–2.06 Å
Volume 211.6 Å³ per formula unit, formation energy -3.153 eV/atom

---

Zn2AsO5
Space group Pnnm (No. 58), 32 atoms in the conventional cell
Cell: a = 8.261 Å, b = 8.336 Å, c = 6.115 Å
Zn ×4 at 0.8771 0.6480 0.0000; neighbours 5 O at 2.00–2.05 Å
Zn ×4 at 0.5000 0.5000 0.2518; neighbours 6 O at 2.07–2.15 Å
As ×4 at 0.7569 0.7533 0.5000; neighbours 4 O at 1.68 Å
O ×4 at 0.6188 0.9018 0.5000; neighbours 1 As at 1.68 Å, 2 Zn at 2.04 Å
O ×4 at 0.6509 0.5805 0.5000; neighbours 1 As at 1.69 Å, 2 Zn at 2.08 Å
O ×8 at 0.8773 0.7739 0.2789; neighbours 1 As at 1.69 Å, 2 Zn at 2.00–2.15 Å
O ×4 at 0.6430 0.5875 0.0000; neighbours 3 Zn at 2.00–2.07 Å
Volume 105.3 Å³ per formula unit, formation energy -1.462 eV/atom

---

LiFeF4
Space group P1 (No. 1), 12 atoms in the conventional cell
Cell: a = 4.980 Å, b = 5.518 Å, c = 5.590 Å, α = 72.97 °, β = 88.74 °, γ = 64.26 °
Li ×1 at 0.9771 0.5580 0.2789; neighbours 6 F at 1.88–2.19 Å
Li ×1 at 0.4923 0.5003 0.9965; neighbours 6 F at 1.87–2.35 Å
Fe ×1 at 0.2684 0.9770 0.3596; neighbours 6 F at 1.84–2.03 Å
Fe ×1 at 0.7466 0.0018 0.6910; neighbours 6 F at 1.81–2.08 Å
F ×1 at 0.1802 0.7741 0.6884; neighbours 2 Fe at 1.97–2.00 Å, 1 Li at 2.05 Å
F ×1 at 0.2352 0.7310 0.2116; neighbours 1 Fe at 1.85 Å, 2 Li at 1.88–2.03 Å
F ×1 at 0.6965 0.7777 0.4674; neighbours 1 Li at 1.94 Å, 2 Fe at 1.94–2.08 Å
F ×1 at 0.7125 0.7379 0.9715; neighbours 1 Fe at 1.86 Å, 2 Li at 1.91–2.02 Å
F ×1 at 0.7578 0.2464 0.8418; neighbours 1 Fe at 1.81 Å, 1 Li at 1.87 Å
F ×1 at 0.8363 0.2194 0.3620; neighbours 2 Fe at 1.98–2.04 Å, 2 Li at 2.19–2.35 Å
F ×1 at 0.2702 0.2713 0.1002; neighbours 1 Fe at 1.84 Å, 2 Li at 1.98–2.12 Å
F ×1 at 0.3240 0.2007 0.5685; neighbours 2 Fe at 1.93–2.03 Å, 1 Li at 2.19 Å
Volume 65.7 Å³ per formula unit, formation energy -2.755 eV/atom

---

DyIr2
Space group Fd-3m (No. 227), 24 atoms in the conventional cell, origin choice 2
Cell: a = 7.500 Å
Dy ×8 at 0.1250 0.1250 0.1250; neighbours 12 Ir at 3.11 Å, 4 Dy at 3.25 Å
Ir ×16 at 0.7500 0.5000 0.7500; neighbours 6 Ir at 2.65 Å, 6 Dy at 3.11 Å
Volume 52.7 Å³ per formula unit, formation energy -0.801 eV/atom